## Relaxed crystal structure (calculated, machine-learned potential, ±0.03 eV/atom)

### Cs2PtI6
Space group Fm-3m (No. 225), 36 atoms in the conventional cell
Cell: a = 11.231 Å
Cs ×8 at 0.2500 0.7500 0.7500; neighbours 12 I at 3.97 Å
Pt ×4 at 0.5000 0.0000 0.0000; neighbours 6 I at 2.67 Å
I ×24 at 0.0000 0.7379 0.0000; neighbours 1 Pt at 2.67 Å, 4 Cs at 3.97 Å
Volume 354.2 Å³ per formula unit, formation energy -0.957 eV/atom